Crystal structures (calculated, from a machine-learned potential, ±5 kJ/mol per atom)

### PbBr2O7
Space group P-1 (No. 2), 20 atoms in the conventional cell
Cell: a = 7.189 Å, b = 7.308 Å, c = 7.487 Å, α = 101.80 °, β = 108.98 °, γ = 116.67 °
Pb ×2 at 0.4097 0.6678 0.7498; neighbours 11 O at 2.59–3.06 Å
Br ×2 at 0.0167 0.8206 0.8065; neighbours 3 O at 1.65 Å
Br ×2 at 0.4771 0.7869 0.3044; neighbours 3 O at 1.65 Å
O ×2 at 0.2750 0.9053 0.9994; neighbours 1 Br at 1.67 Å, 2 Pb at 2.62–2.97 Å
O ×2 at 0.5898 0.7203 0.4920; neighbours 1 Br at 1.66 Å, 2 Pb at 2.65–3.04 Å
O ×2 at 0.8314 0.7390 0.9028; neighbours 1 Br at 1.65 Å, 1 Pb at 2.62 Å
O ×2 at 0.6591 0.0648 0.3999; neighbours 1 Br at 1.66 Å, 1 Pb at 2.59 Å
O ×2 at 0.9497 0.5824 0.6450; neighbours 1 Br at 1.65 Å, 2 Pb at 2.71–2.86 Å
O ×2 at 0.5450 0.6921 0.1321; neighbours 1 Br at 1.65 Å, 2 Pb at 2.65–3.06 Å
O ×2 at 0.0575 0.2380 0.7227; neighbours 1 Pb at 2.93 Å
Volume 151.2 Å³ per formula unit, formation energy 71 kJ/mol

### CsRb2AsBr6
Space group Fm-3m (No. 225), 40 atoms in the conventional cell
Cell: a = 11.755 Å
Cs ×4 at 0.0000 0.5000 0.5000; neighbours 6 Br at 3.27 Å
Rb ×8 at 0.2500 0.7500 0.7500; neighbours 12 Br at 4.17 Å
As ×4 at 0.0000 0.0000 0.5000; neighbours 6 Br at 2.61 Å
Br ×24 at 0.7221 0.0000 0.0000; neighbours 1 As at 2.61 Å, 1 Cs at 3.27 Å, 4 Rb at 4.17 Å
Volume 406.1 Å³ per formula unit, formation energy −1245 kJ/mol

### Nd6Mn16Ni7
Space group Fm-3m (No. 225), 116 atoms in the conventional cell
Cell: a = 12.497 Å
Nd ×24 at 0.5000 0.0000 0.2033; neighbours 8 Mn at 3.06–3.11 Å, 5 Ni at 3.18–3.71 Å, 4 Nd at 3.59 Å
Mn ×32 at 0.6190 0.1190 0.3810; neighbours 4 Ni at 2.58–2.75 Å, 6 Mn at 2.76–2.97 Å, 3 Nd at 3.06 Å
Mn ×32 at 0.8252 0.3252 0.1748; neighbours 3 Ni at 2.56 Å, 6 Mn at 2.66–2.76 Å, 3 Nd at 3.11 Å
Ni ×4 at 0.0000 0.0000 0.0000; neighbours 8 Mn at 2.58 Å, 6 Nd at 3.71 Å
Ni ×24 at 0.7500 0.2500 0.5000; neighbours 8 Mn at 2.56–2.75 Å, 4 Nd at 3.18 Å
Volume 488.0 Å³ per formula unit, formation energy −327 kJ/mol

### PbFe2Bi2TiO9
Space group P3 (No. 143), 30 atoms in the conventional cell
Cell: a = 5.552 Å, c = 13.757 Å
Ti ×1 at 0.0000 0.0000 0.2045; neighbours 6 O at 1.82–2.19 Å
Ti ×1 at 0.6667 0.3333 0.0285; neighbours 6 O at 1.88–2.07 Å
Fe ×1 at 0.6667 0.3333 0.5282; neighbours 6 O at 1.99–2.04 Å
Fe ×1 at 0.3333 0.6667 0.8598; neighbours 6 O at 1.99–2.05 Å
Fe ×1 at 0.3333 0.6667 0.3695; neighbours 6 O at 1.92–2.15 Å
Fe ×1 at 0.0000 0.0000 0.6974; neighbours 6 O at 1.96–2.07 Å
Bi ×1 at 0.0000 0.0000 0.4764; neighbours 6 O at 2.30–2.47 Å
Bi ×1 at 0.6667 0.3333 0.8010; neighbours 6 O at 2.32–2.44 Å
Bi ×1 at 0.3333 0.6667 0.6362; neighbours 6 O at 2.35–2.43 Å
Bi ×1 at 0.0000 0.0000 0.9695; neighbours 6 O at 2.29–2.48 Å
Pb ×1 at 0.3333 0.6667 0.1340; neighbours 9 O at 2.40–3.00 Å
Pb ×1 at 0.6667 0.3333 0.3048; neighbours 9 O at 2.42–2.99 Å
O ×3 at 0.5770 0.0233 0.9277; neighbours 1 Fe at 1.99 Å, 1 Ti at 2.07 Å, 2 Bi at 2.32–2.48 Å
O ×3 at 0.1975 0.3369 0.2642; neighbours 1 Ti at 1.82 Å, 1 Fe at 2.15 Å, 3 Pb at 2.40–2.99 Å
O ×3 at 0.9146 0.6847 0.5991; neighbours 2 Fe at 1.99–2.07 Å, 2 Bi at 2.30–2.43 Å
O ×3 at 0.2471 0.8955 0.7639; neighbours 2 Fe at 1.96–2.05 Å, 2 Bi at 2.35–2.44 Å
O ×3 at 0.8699 0.1906 0.0917; neighbours 2 Ti at 1.88–2.19 Å, 1 Bi at 2.29 Å, 2 Pb at 2.67–3.00 Å
O ×3 at 0.5718 0.5627 0.4365; neighbours 2 Fe at 1.92–2.04 Å, 1 Pb at 2.42 Å, 1 Bi at 2.47 Å
Volume 183.6 Å³ per formula unit, formation energy −2558 kJ/mol